Relaxed crystal structures (computed, ±0.05 eV per atom)

### Fe6Ti4O15
Space group P1 (No. 1), 50 atoms in the conventional cell
Cell: a = 5.078 Å, b = 5.422 Å, c = 21.008 Å, α = 85.64 °, β = 89.75 °, γ = 62.46 °
Ti ×1 at 0.2251 0.5773 0.0284; neighbours 6 O at 1.88–2.14 Å
Ti ×1 at 0.8941 0.2152 0.2703; neighbours 6 O at 1.86–2.05 Å
Ti ×1 at 0.9195 0.1846 0.1294; neighbours 6 O at 1.86–2.12 Å
Ti ×1 at 0.0183 0.9813 0.4269; neighbours 6 O at 1.83–2.15 Å
Ti ×1 at 0.4016 0.1895 0.6329; neighbours 6 O at 1.83–2.20 Å, 1 Fe at 2.84 Å
Ti ×1 at 0.7070 0.5910 0.5266; neighbours 6 O at 1.82–2.14 Å
Ti ×1 at 0.7846 0.3981 0.8272; neighbours 6 O at 1.84–2.08 Å, 1 Ti at 2.83 Å
Ti ×1 at 0.0814 0.8255 0.8718; neighbours 6 O at 1.91–2.07 Å, 1 Ti at 2.83 Å
Fe ×1 at 0.5143 0.9984 0.0719; neighbours 6 O at 1.93–2.18 Å
Fe ×1 at 0.6012 0.7940 0.2287; neighbours 6 O at 1.97–2.16 Å
Fe ×1 at 0.2082 0.6029 0.1739; neighbours 6 O at 1.99–2.17 Å
Fe ×1 at 0.3122 0.3960 0.4738; neighbours 6 O at 2.02–2.24 Å
Fe ×1 at 0.2966 0.3932 0.3301; neighbours 6 O at 1.93–2.20 Å
Fe ×1 at 0.5996 0.8019 0.3691; neighbours 6 O at 1.97–2.21 Å
Fe ×1 at 0.6890 0.6071 0.6690; neighbours 6 O at 2.04–2.17 Å, 1 Ti at 2.84 Å
Fe ×1 at 0.9992 0.0046 0.5711; neighbours 6 O at 1.94–2.11 Å
Fe ×1 at 0.0984 0.7912 0.7277; neighbours 6 O at 1.94–2.20 Å
Fe ×1 at 0.3918 0.2013 0.7699; neighbours 6 O at 2.00–2.29 Å
Fe ×1 at 0.4908 0.9965 0.9286; neighbours 6 O at 1.98–2.29 Å
Fe ×1 at 0.8028 0.4082 0.9716; neighbours 6 O at 1.97–2.29 Å
O ×1 at 0.9475 0.8301 0.0879; neighbours 2 Ti at 1.97–2.12 Å, 2 Fe at 1.97–2.17 Å
O ×1 at 0.3577 0.9081 0.1488; neighbours 3 Fe at 1.93–2.15 Å, 1 Ti at 2.05 Å
O ×1 at 0.4588 0.7588 0.0121; neighbours 1 Ti at 1.88 Å, 3 Fe at 1.98–2.15 Å
O ×1 at 0.9267 0.4260 0.1876; neighbours 2 Ti at 1.87–2.05 Å, 2 Fe at 2.07–2.16 Å
O ×1 at 0.0498 0.3087 0.0566; neighbours 2 Ti at 1.86–2.08 Å, 2 Fe at 2.07–2.18 Å
O ×1 at 0.3026 0.0529 0.2866; neighbours 1 Ti at 1.86 Å, 3 Fe at 2.01–2.21 Å
O ×1 at 0.5047 0.3502 0.1105; neighbours 2 Ti at 1.90–2.14 Å, 2 Fe at 2.07–2.11 Å
O ×1 at 0.7705 0.1047 0.3507; neighbours 2 Ti at 1.92–1.95 Å, 2 Fe at 2.19 Å
O ×1 at 0.8700 0.9754 0.2126; neighbours 2 Ti at 1.89–2.09 Å, 2 Fe at 2.03–2.17 Å
O ×1 at 0.3141 0.6341 0.3916; neighbours 3 Fe at 1.94–2.08 Å, 1 Ti at 1.98 Å
O ×1 at 0.4548 0.4920 0.2542; neighbours 3 Fe at 1.93–2.12 Å, 1 Ti at 2.04 Å
O ×1 at 0.7675 0.2276 0.4868; neighbours 2 Ti at 1.91–2.09 Å, 2 Fe at 2.07–2.09 Å
O ×1 at 0.8772 0.5598 0.3079; neighbours 3 Fe at 1.93–2.10 Å, 1 Ti at 2.05 Å
O ×1 at 0.1529 0.3036 0.5553; neighbours 2 Ti at 1.94–2.13 Å, 2 Fe at 2.02–2.11 Å
O ×1 at 0.2550 0.1493 0.4096; neighbours 1 Ti at 1.83 Å, 3 Fe at 2.08–2.12 Å
O ×1 at 0.7280 0.8365 0.5832; neighbours 2 Ti at 1.89–2.20 Å, 2 Fe at 1.98–2.17 Å
O ×1 at 0.8350 0.7103 0.4555; neighbours 2 Ti at 1.82–2.12 Å, 2 Fe at 2.07–2.24 Å
O ×1 at 0.1399 0.4393 0.6850; neighbours 1 Ti at 1.83 Å, 3 Fe at 2.05–2.15 Å
O ×1 at 0.2913 0.7657 0.5113; neighbours 2 Ti at 1.89–2.15 Å, 2 Fe at 1.98–2.17 Å
O ×1 at 0.5467 0.5075 0.7544; neighbours 1 Ti at 1.84 Å, 3 Fe at 2.06–2.15 Å
O ×1 at 0.6500 0.3532 0.6068; neighbours 2 Ti at 1.91–2.14 Å, 2 Fe at 2.04–2.09 Å
O ×1 at 0.1099 0.0457 0.7894; neighbours 2 Fe at 1.98 Å, 2 Ti at 2.07 Å
O ×1 at 0.2362 0.9100 0.6496; neighbours 3 Fe at 1.94–2.14 Å, 1 Ti at 2.05 Å
O ×1 at 0.5045 0.6396 0.8831; neighbours 2 Ti at 1.90 Å, 2 Fe at 2.20–2.29 Å
O ×1 at 0.6780 0.9616 0.7055; neighbours 3 Fe at 1.94–2.10 Å, 1 Ti at 1.99 Å
O ×1 at 0.9846 0.7019 0.9519; neighbours 2 Ti at 1.90 Å, 2 Fe at 2.19–2.29 Å
O ×1 at 0.0326 0.5788 0.8151; neighbours 2 Ti at 1.93–1.95 Å, 2 Fe at 2.20–2.29 Å
O ×1 at 0.5153 0.2441 0.9938; neighbours 1 Ti at 1.92 Å, 3 Fe at 2.03–2.07 Å
O ×1 at 0.6529 0.0999 0.8508; neighbours 2 Fe at 1.98–2.04 Å, 2 Ti at 2.01–2.04 Å
O ×1 at 0.0492 0.1669 0.9068; neighbours 2 Fe at 1.97–2.03 Å, 2 Ti at 1.98–2.08 Å
Volume 255.5 Å³ per formula unit, formation energy -59.34 eV per formula unit

### Sr4Cu4CeNd3Nb2O20
Space group Amm2 (No. 38), 68 atoms in the conventional cell
Cell: a = 5.500 Å, b = 5.500 Å, c = 28.575 Å
Sr ×2 at 0.0000 0.5000 0.4205; neighbours 12 O at 2.77–2.98 Å
Sr ×2 at 0.5000 0.0000 0.4190; neighbours 12 O at 2.73–3.02 Å
Sr ×2 at 0.5000 0.5000 0.0809; neighbours 12 O at 2.74–3.03 Å
Sr ×2 at 0.0000 0.0000 0.0809; neighbours 12 O at 2.74–3.03 Å
Ce ×2 at 0.5000 0.0000 0.2930; neighbours 8 O at 2.24–2.53 Å
Nd ×2 at 0.0000 0.5000 0.2956; neighbours 8 O at 2.35–2.53 Å
Nd ×2 at 0.0000 0.0000 0.2053; neighbours 8 O at 2.35–2.53 Å
Nd ×2 at 0.5000 0.5000 0.2053; neighbours 8 O at 2.35–2.53 Å
Nb ×2 at 0.0000 0.0000 0.4999; neighbours 6 O at 1.94 Å
Nb ×2 at 0.5000 0.5000 0.4999; neighbours 6 O at 1.94 Å
Cu ×2 at 0.5000 0.5000 0.3562; neighbours 5 O at 1.95–2.16 Å
Cu ×2 at 0.0000 0.0000 0.3562; neighbours 5 O at 1.95–2.15 Å
Cu ×2 at 0.0000 0.5000 0.1436; neighbours 5 O at 1.95–2.16 Å
Cu ×2 at 0.5000 0.0000 0.1437; neighbours 5 O at 1.95–2.17 Å
O ×2 at 0.5000 0.5000 0.4316; neighbours 1 Nb at 1.95 Å, 1 Cu at 2.16 Å, 4 Sr at 2.77 Å
O ×2 at 0.0000 0.0000 0.4316; neighbours 1 Nb at 1.95 Å, 1 Cu at 2.15 Å, 4 Sr at 2.77 Å
O ×2 at 0.0000 0.5000 0.0679; neighbours 1 Nb at 1.94 Å, 1 Cu at 2.16 Å, 4 Sr at 2.78 Å
O ×2 at 0.5000 0.0000 0.0679; neighbours 1 Nb at 1.94 Å, 1 Cu at 2.17 Å, 4 Sr at 2.77 Å
O ×8 at 0.2535 0.7535 0.3509; neighbours 2 Cu at 1.95 Å, 1 Nd at 2.53 Å, 1 Ce at 2.53 Å, 2 Sr at 2.73–2.80 Å
O ×8 at 0.2499 0.2502 0.1484; neighbours 2 Cu at 1.95 Å, 2 Nd at 2.53 Å, 2 Sr at 2.74 Å
O ×8 at 0.2552 0.7552 0.2515; neighbours 1 Ce at 2.24 Å, 3 Nd at 2.35 Å
O ×8 at 0.2496 0.7496 0.4996; neighbours 2 Nb at 1.94 Å, 4 Sr at 2.98–3.03 Å
Volume 432.2 Å³ per formula unit, formation energy -94.80 eV per formula unit

### LaFe9Ga4C
Space group I4/mcm (No. 140), 60 atoms in the conventional cell
Cell: a = 8.360 Å, c = 11.629 Å
La ×4 at 0.0000 0.0000 0.7500; neighbours 2 C at 2.91 Å, 8 Ga at 3.40 Å, 16 Fe at 3.45–3.50 Å
Ga ×16 at 0.6827 0.1827 0.1228; neighbours 9 Fe at 2.51–2.66 Å, 1 Ga at 2.86 Å, 2 La at 3.40 Å
Fe ×16 at 0.0646 0.2126 0.5000; neighbours 1 C at 1.86 Å, 6 Fe at 2.46–2.63 Å, 4 Ga at 2.56–2.66 Å, 2 La at 3.45 Å
Fe ×16 at 0.1092 0.6092 0.1748; neighbours 6 Fe at 2.41–2.58 Å, 4 Ga at 2.51–2.59 Å, 2 La at 3.50 Å
Fe ×4 at 0.5000 0.0000 0.0000; neighbours 8 Fe at 2.41–2.46 Å, 4 Ga at 2.59 Å
C ×4 at 0.5000 0.5000 0.0000; neighbours 4 Fe at 1.86 Å, 2 La at 2.91 Å
Volume 203.2 Å³ per formula unit, formation energy -3.17 eV per formula unit

### Mg7V
Space group P-6m2 (No. 187), 8 atoms in the conventional cell
Cell: a = 6.274 Å, c = 5.018 Å
Mg ×3 at 0.8344 0.6689 0.5000; neighbours 10 Mg at 3.10–3.16 Å, 2 V at 3.14 Å
Mg ×3 at 0.6535 0.8268 0.0000; neighbours 10 Mg at 3.01–3.26 Å, 2 V at 3.05 Å
Mg ×1 at 0.6667 0.3333 0.0000; neighbours 12 Mg at 3.10–3.14 Å
V ×1 at 0.3333 0.6667 0.5000; neighbours 12 Mg at 3.05–3.14 Å
Volume 171.1 Å³ per formula unit, formation energy 1.26 eV per formula unit

---

Relaxed crystal structures (±3 kJ/mol per atom)

Na5Al3ZrSi3S3O24
Space group P1 (No. 1), 117 atoms in the conventional cell
Cell: a = 8.650 Å, b = 8.692 Å, c = 21.860 Å, α = 87.85 °, β = 88.03 °, γ = 60.22 °
Na: neighbours 5 to 9 O at 2.16–3.02 Å
Zr: neighbours 6 O at 1.96–2.23 Å
Al: neighbours 4 to 6 O at 1.71–2.18 Å
Si: neighbours 4 O at 1.58–1.69 Å
S: neighbours 4 O at 1.43–1.50 Å
O: neighbours 0 to 1 S at 1.43–1.50 Å, 0 to 1 Al at 1.71–2.18 Å, 0 to 3 Na at 2.16–3.02 Å, 0 to 1 Si at 1.58–1.69 Å, 0 to 1 Zr at 1.96–2.23 Å
Volume 475.1 Å³ per formula unit, formation energy -9761 kJ/mol

---

Na5Fe2C2P2O14
Space group P-1 (No. 2), 50 atoms in the conventional cell
Cell: a = 8.249 Å, b = 8.321 Å, c = 10.148 Å, α = 111.41 °, β = 104.06 °, γ = 103.59 °
Na ×2 at 0.3187 0.5329 0.0762; neighbours 7 O at 2.28–2.71 Å
Na ×2 at 0.7470 0.0549 0.0742; neighbours 8 O at 2.30–3.01 Å
Na ×2 at 0.0145 0.4936 0.2593; neighbours 7 O at 2.27–2.77 Å
Na ×2 at 0.2615 0.2423 0.2500; neighbours 7 O at 2.36–2.79 Å
Na ×2 at 0.7565 0.7580 0.2684; neighbours 7 O at 2.20–2.80 Å
Fe ×2 at 0.6934 0.4173 0.3472; neighbours 6 O at 2.04–2.24 Å
Fe ×2 at 0.2117 0.9388 0.3514; neighbours 6 O at 1.95–2.17 Å
P ×2 at 0.4394 0.6810 0.4135; neighbours 4 O at 1.53 Å
P ×2 at 0.9520 0.1857 0.4246; neighbours 4 O at 1.52–1.55 Å
C ×2 at 0.5277 0.2812 0.0639; neighbours 3 O at 1.26–1.30 Å
C ×2 at 0.0255 0.7713 0.0692; neighbours 3 O at 1.27–1.30 Å
O ×2 at 0.0765 0.2994 0.0687; neighbours 1 C at 1.27 Å, 4 Na at 2.28–3.01 Å
O ×2 at 0.5826 0.7410 0.0579; neighbours 1 C at 1.26 Å, 4 Na at 2.20–2.62 Å
O ×2 at 0.6923 0.3920 0.1199; neighbours 1 C at 1.29 Å, 1 Fe at 2.24 Å, 4 Na at 2.28–2.83 Å
O ×2 at 0.1755 0.9075 0.1258; neighbours 1 C at 1.29 Å, 1 Fe at 2.14 Å, 2 Na at 2.37–2.43 Å
O ×2 at 0.4803 0.1954 0.1402; neighbours 1 C at 1.30 Å, 1 Fe at 2.18 Å, 3 Na at 2.34–2.83 Å
O ×2 at 0.9857 0.7111 0.1627; neighbours 1 C at 1.30 Å, 1 Fe at 2.17 Å, 3 Na at 2.38–2.71 Å
O ×2 at 0.0369 0.0696 0.3266; neighbours 1 P at 1.54 Å, 1 Fe at 2.02 Å, 3 Na at 2.52–2.99 Å
O ×2 at 0.3342 0.7607 0.3222; neighbours 1 P at 1.54 Å, 1 Fe at 1.96 Å, 2 Na at 2.47–2.77 Å
O ×2 at 0.5221 0.5698 0.3108; neighbours 1 P at 1.53 Å, 1 Fe at 2.16 Å, 3 Na at 2.42–2.79 Å
O ×2 at 0.8532 0.2606 0.3268; neighbours 1 P at 1.53 Å, 1 Fe at 2.06 Å, 2 Na at 2.30–2.49 Å
O ×2 at 0.4171 0.1666 0.4351; neighbours 1 P at 1.54 Å, 1 Fe at 1.95 Å, 1 Na at 2.38 Å
O ×2 at 0.9080 0.6602 0.4260; neighbours 1 P at 1.52 Å, 1 Fe at 2.08 Å, 2 Na at 2.27–2.29 Å
O ×2 at 0.8204 0.0588 0.4627; neighbours 1 P at 1.55 Å, 1 Fe at 1.96 Å, 1 Na at 2.39 Å
O ×2 at 0.3050 0.5486 0.4434; neighbours 1 P at 1.54 Å, 1 Fe at 2.04 Å, 2 Na at 2.46–2.48 Å
Volume 293.6 Å³ per formula unit, formation energy -5195 kJ/mol